## Isostructural Ca2AlTO5, T = V, Cr, Mn, Fe, Ni and Cu, Ima2 (No. 46) (calculated, from a machine-learned potential, ±0.03 eV/atom)

compound,a (Å),b (Å),c (Å),volume per formula unit (Å³),formation energy (eV/atom)
Ca2AlVO5,14.300,5.603,5.330,106.8,-3.199
Ca2AlCrO5,14.093,5.602,5.320,105.0,-3.131
Ca2AlMnO5,14.839,5.487,5.232,106.5,-3.054
Ca2AlFeO5,14.343,5.595,5.326,106.9,-2.956
Ca2AlNiO5,14.190,5.554,5.209,102.6,-2.730
Ca2AlCuO5,14.236,5.602,5.222,104.1,-2.588

---

## Na2Ca2Al6H16Si9O38 polymorphs (±7 meV/atom)

a) Fdd2, 848.7 Å³ per formula unit, energy above the lowest 4 meV/atom

b) Fdd2, 842.8 Å³ per formula unit, energy above the lowest 0 meV/atom

---

## Ca3Al2N4 polymorphs

a) P2_12_12_1, 122.4 Å³ per formula unit, relative energy 2 meV/atom
   Ca: 4 to 7 N at 2.32–3.19 Å
   Al: 4 N at 1.83–1.96 Å
   N: 1 to 3 Al at 1.83–1.96 Å, 4 to 5 Ca at 2.32–3.19 Å

b) C2/c, 118.9 Å³ per formula unit, relative energy 0 meV/atom
   Ca: 6 N at 2.43–2.90 Å
   Al: 4 N at 1.89–1.97 Å
   N: 2 Al at 1.89–1.97 Å, 4 to 5 Ca at 2.43–2.90 Å

c) P2_1/c, 121.8 Å³ per formula unit, relative energy 2 meV/atom
   Ca: 5 to 7 N at 2.33–3.11 Å
   Al: 4 N at 1.82–1.97 Å
   N: 1 to 3 Al at 1.82–1.97 Å, 4 to 5 Ca at 2.33–3.11 Å